## Relaxed crystal structure (calculated, machine-learned potential, ±0.07 eV/atom)

### CsNp3
Space group Fm-3m (No. 225), 16 atoms in the conventional cell
Cell: a = 8.036 Å
Cs ×4 at 0.5000 0.0000 0.5000; neighbours 14 Np at 3.48–4.02 Å, 12 Cs at 5.68 Å
Np ×8 at 0.2500 0.7500 0.7500; neighbours 10 Np at 3.48–4.02 Å, 4 Cs at 3.48 Å
Np ×4 at 0.5000 0.5000 0.5000; neighbours 8 Np at 3.48 Å, 6 Cs at 4.02 Å
Volume 129.8 Å³ per formula unit, formation energy 1.195 eV/atom
Same arrangement of atoms: AcNb3, ThTc3, SmRe3, TbTa3